# Crystal structures (computed, ±0.03 eV per atom)

### Li4CoMn5P6O24
Space group P1 (No. 1), 40 atoms in the conventional cell
Cell: a = 8.136 Å, b = 8.423 Å, c = 8.527 Å, α = 60.67 °, β = 64.60 °, γ = 63.25 °
Li ×1 at 0.2730 0.2275 0.8983; neighbours 5 O at 2.01–2.39 Å
Li ×1 at 0.6990 0.7934 0.1124; neighbours 5 O at 1.98–2.25 Å
Li ×1 at 0.8375 0.3560 0.7141; neighbours 4 O at 1.97–2.24 Å
Li ×1 at 0.8301 0.0835 0.3762; neighbours 4 O at 2.00–2.04 Å
Mn ×1 at 0.0245 0.9101 0.0354; neighbours 6 O at 2.08–2.49 Å
Mn ×1 at 0.0556 0.6471 0.6473; neighbours 6 O at 1.87–2.24 Å
Mn ×1 at 0.5123 0.4871 0.4589; neighbours 5 O at 2.12–2.32 Å
Mn ×1 at 0.4586 0.8529 0.8466; neighbours 6 O at 1.90–2.39 Å
Mn ×1 at 0.9663 0.3714 0.3222; neighbours 6 O at 2.01–2.39 Å
Co ×1 at 0.5140 0.1817 0.1653; neighbours 5 O at 1.97–2.46 Å
P ×1 at 0.2523 0.9414 0.2606; neighbours 4 O at 1.51–1.56 Å
P ×1 at 0.2135 0.5715 0.9564; neighbours 4 O at 1.52–1.55 Å
P ×1 at 0.2671 0.2326 0.5662; neighbours 4 O at 1.50–1.56 Å
P ×1 at 0.7364 0.7542 0.4558; neighbours 4 O at 1.49–1.56 Å
P ×1 at 0.7578 0.4598 0.0250; neighbours 4 O at 1.53–1.55 Å
P ×1 at 0.7436 0.0555 0.7395; neighbours 4 O at 1.52–1.54 Å
O ×1 at 0.0101 0.6231 0.0848; neighbours 1 P at 1.55 Å, 2 Mn at 2.14–2.29 Å, 1 Li at 2.25 Å
O ×1 at 0.0798 0.3025 0.5237; neighbours 1 P at 1.50 Å, 1 Li at 1.97 Å, 1 Mn at 2.01 Å
O ×1 at 0.0892 0.0885 0.3359; neighbours 1 P at 1.51 Å, 1 Li at 2.00 Å, 1 Mn at 2.09 Å
O ×1 at 0.2166 0.9711 0.0823; neighbours 1 P at 1.55 Å, 1 Li at 2.07 Å, 2 Mn at 2.08–2.39 Å
O ×1 at 0.4490 0.9598 0.2105; neighbours 1 P at 1.53 Å, 1 Li at 1.98 Å, 1 Co at 1.98 Å
O ×1 at 0.2568 0.7338 0.4003; neighbours 1 P at 1.56 Å, 2 Mn at 2.06–2.21 Å
O ×1 at 0.3101 0.6794 0.9743; neighbours 1 P at 1.53 Å, 2 Mn at 1.92–2.31 Å
O ×1 at 0.2140 0.6499 0.7519; neighbours 1 P at 1.53 Å, 1 Mn at 1.87 Å
O ×1 at 0.5640 0.8046 0.6053; neighbours 1 P at 1.49 Å, 1 Mn at 2.03 Å
O ×1 at 0.2804 0.3736 0.6262; neighbours 1 P at 1.56 Å, 1 Li at 2.01 Å, 2 Mn at 2.12–2.24 Å
O ×1 at 0.7878 0.9308 0.2835; neighbours 1 P at 1.56 Å, 1 Li at 2.01 Å, 1 Mn at 2.19 Å, 1 Co at 2.46 Å
O ×1 at 0.6368 0.6717 0.9926; neighbours 1 P at 1.55 Å, 1 Mn at 1.92 Å, 1 Li at 2.07 Å
O ×1 at 0.3059 0.3557 0.0256; neighbours 1 P at 1.52 Å, 1 Li at 2.02 Å, 1 Co at 2.05 Å
O ×1 at 0.2556 0.0467 0.7423; neighbours 1 P at 1.56 Å, 2 Mn at 1.90–2.49 Å
O ×1 at 0.7116 0.6295 0.3860; neighbours 1 P at 1.55 Å, 1 Li at 2.07 Å, 2 Mn at 2.15–2.34 Å
O ×1 at 0.4419 0.2112 0.4038; neighbours 1 P at 1.52 Å, 1 Co at 1.97 Å
O ×1 at 0.7535 0.3708 0.2335; neighbours 1 P at 1.55 Å, 1 Li at 2.03 Å, 2 Mn at 2.17–2.32 Å
O ×1 at 0.6826 0.3513 0.9838; neighbours 1 P at 1.53 Å, 1 Co at 2.02 Å, 1 Li at 2.09 Å
O ×1 at 0.7322 0.2634 0.6024; neighbours 1 P at 1.54 Å, 1 Li at 2.07 Å, 2 Mn at 2.20–2.39 Å
O ×1 at 0.5356 0.0495 0.8187; neighbours 1 P at 1.54 Å, 1 Mn at 1.90 Å, 1 Li at 2.04 Å
O ×1 at 0.8148 0.0113 0.9002; neighbours 1 P at 1.53 Å, 1 Li at 2.09 Å, 1 Mn at 2.09 Å
O ×1 at 0.8590 0.9143 0.6403; neighbours 1 P at 1.52 Å, 1 Li at 2.04 Å, 1 Mn at 2.08 Å
O ×1 at 0.9100 0.6301 0.5389; neighbours 1 P at 1.55 Å, 1 Mn at 1.87 Å, 1 Li at 2.24 Å
O ×1 at 0.9608 0.4514 0.8961; neighbours 1 P at 1.53 Å, 1 Mn at 2.03 Å, 1 Li at 2.39 Å
Volume 438.3 Å³ per formula unit, formation energy −96.93 eV per formula unit

### Li6Co3MnP6O24
Space group P1 (No. 1), 40 atoms in the conventional cell
Cell: a = 8.256 Å, b = 8.354 Å, c = 8.483 Å, α = 118.33 °, β = 90.58 °, γ = 118.87 °
Li ×1 at 0.1867 0.1307 0.9604; neighbours 4 O at 1.89–2.15 Å
Li ×1 at 0.7335 0.4841 0.6265; neighbours 6 O at 2.01–2.39 Å
Li ×1 at 0.3012 0.8813 0.3214; neighbours 4 O at 1.97–2.18 Å
Li ×1 at 0.2643 0.5052 0.3979; neighbours 6 O at 2.00–2.43 Å
Li ×1 at 0.8193 0.8761 0.0726; neighbours 4 O at 1.94–2.15 Å
Li ×1 at 0.6940 0.1147 0.6974; neighbours 4 O at 1.98–2.12 Å
Mn ×1 at 0.8607 0.2866 0.1507; neighbours 6 O at 1.86–2.18 Å
Co ×1 at 0.1431 0.7203 0.8715; neighbours 6 O at 1.83–2.08 Å
Co ×1 at 0.3494 0.2845 0.6485; neighbours 6 O at 1.90–2.15 Å
Co ×1 at 0.6478 0.7117 0.3731; neighbours 6 O at 1.91–2.10 Å
P ×1 at 0.0497 0.7828 0.5400; neighbours 4 O at 1.52–1.54 Å
P ×1 at 0.4494 0.2153 0.2507; neighbours 4 O at 1.51–1.54 Å
P ×1 at 0.7444 0.4874 0.9594; neighbours 4 O at 1.52–1.55 Å
P ×1 at 0.2553 0.5124 0.0654; neighbours 4 O at 1.51–1.57 Å
P ×1 at 0.5502 0.7761 0.7669; neighbours 4 O at 1.51–1.54 Å
P ×1 at 0.9536 0.2287 0.4863; neighbours 4 O at 1.53–1.55 Å
O ×1 at 0.1666 0.3024 0.5162; neighbours 1 P at 1.53 Å, 1 Co at 1.98 Å, 1 Li at 2.20 Å
O ×1 at 0.2929 0.3746 0.8930; neighbours 1 P at 1.52 Å, 1 Co at 1.99 Å, 1 Li at 2.15 Å
O ×1 at 0.1199 0.8619 0.7458; neighbours 1 P at 1.53 Å, 1 Li at 1.89 Å, 1 Co at 2.00 Å
O ×1 at 0.5452 0.5696 0.7115; neighbours 1 P at 1.54 Å, 1 Co at 1.90 Å, 1 Li at 2.01 Å
O ×1 at 0.1722 0.9751 0.5165; neighbours 1 P at 1.54 Å, 1 Co at 1.91 Å, 1 Li at 2.02 Å
O ×1 at 0.0751 0.6024 0.4037; neighbours 1 P at 1.52 Å, 1 Li at 2.07 Å, 1 Mn at 2.18 Å
O ×1 at 0.2545 0.0222 0.0980; neighbours 1 P at 1.53 Å, 1 Li at 1.99 Å, 1 Co at 2.01 Å
O ×1 at 0.4676 0.1957 0.4207; neighbours 1 P at 1.54 Å, 2 Li at 1.97–2.12 Å, 1 Co at 2.15 Å
O ×1 at 0.5703 0.3016 0.7782; neighbours 1 P at 1.54 Å, 1 Co at 2.03 Å, 2 Li at 2.12–2.39 Å
O ×1 at 0.1814 0.6387 0.0464; neighbours 1 P at 1.51 Å, 1 Co at 1.98 Å, 1 Li at 2.01 Å
O ×1 at 0.1084 0.3397 0.1054; neighbours 1 P at 1.57 Å, 1 Mn at 1.96 Å, 2 Li at 2.01–2.16 Å
O ×1 at 0.3737 0.7606 0.8311; neighbours 1 P at 1.53 Å, 1 Co at 1.83 Å
O ×1 at 0.6188 0.2286 0.1769; neighbours 1 P at 1.51 Å, 1 Mn at 1.86 Å
O ×1 at 0.8896 0.6589 0.9196; neighbours 1 P at 1.55 Å, 1 Co at 2.00 Å, 2 Li at 2.03–2.16 Å
O ×1 at 0.8236 0.3653 0.9836; neighbours 1 P at 1.53 Å, 1 Mn at 1.90 Å, 1 Li at 2.09 Å
O ×1 at 0.4324 0.6933 0.2461; neighbours 1 P at 1.55 Å, 1 Co at 1.97 Å, 2 Li at 2.18–2.43 Å
O ×1 at 0.5370 0.7996 0.5989; neighbours 1 P at 1.54 Å, 2 Li at 1.98–2.15 Å, 1 Co at 2.10 Å
O ×1 at 0.7417 0.9632 0.9212; neighbours 1 P at 1.51 Å, 1 Li at 1.98 Å, 1 Mn at 2.11 Å
O ×1 at 0.9394 0.4180 0.6286; neighbours 1 P at 1.53 Å, 1 Li at 2.03 Å, 1 Co at 2.08 Å
O ×1 at 0.8258 0.0362 0.5062; neighbours 1 P at 1.53 Å, 1 Li at 1.99 Å, 1 Co at 2.00 Å
O ×1 at 0.4464 0.4163 0.3038; neighbours 1 P at 1.53 Å, 1 Co at 1.96 Å, 1 Li at 2.00 Å
O ×1 at 0.8756 0.1541 0.2813; neighbours 1 P at 1.55 Å, 1 Mn at 1.94 Å, 1 Li at 1.94 Å
O ×1 at 0.7067 0.6252 0.1312; neighbours 1 P at 1.52 Å, 1 Co at 1.98 Å, 1 Li at 2.15 Å
O ×1 at 0.8326 0.6988 0.4964; neighbours 1 P at 1.54 Å, 1 Co at 1.91 Å, 1 Li at 2.36 Å
Volume 428.7 Å³ per formula unit, formation energy −90.86 eV per formula unit

### Li7Co3MnP6O24
Space group P1 (No. 1), 41 atoms in the conventional cell
Cell: a = 8.167 Å, b = 8.196 Å, c = 8.717 Å, α = 90.76 °, β = 116.99 °, γ = 119.04 °
Li ×1 at 0.5983 0.6686 0.8625; neighbours 4 O at 1.94–2.08 Å
Li ×1 at 0.9324 0.2665 0.8571; neighbours 4 O at 1.88–2.01 Å
Li ×1 at 0.8074 0.0730 0.1369; neighbours 4 O at 1.92–2.04 Å
Li ×1 at 0.1918 0.9342 0.8650; neighbours 4 O at 1.91–2.06 Å
Li ×1 at 0.0542 0.7192 0.1363; neighbours 4 O at 1.86–2.01 Å
Li ×1 at 0.0998 0.5454 0.6087; neighbours 3 O at 1.99–2.08 Å
Li ×1 at 0.5475 0.4169 0.3354; neighbours 4 O at 1.87–2.14 Å
Mn ×1 at 0.2728 0.1401 0.4263; neighbours 6 O at 1.87–2.15 Å
Co ×1 at 0.2984 0.6505 0.9541; neighbours 6 O at 1.88–1.96 Å
Co ×1 at 0.7089 0.8535 0.5594; neighbours 6 O at 1.87–2.07 Å
Co ×1 at 0.6908 0.3451 0.0514; neighbours 6 O at 2.04–2.19 Å
P ×1 at 0.2057 0.2541 0.7438; neighbours 4 O at 1.52–1.57 Å
P ×1 at 0.4875 0.0269 0.2480; neighbours 4 O at 1.50–1.58 Å
P ×1 at 0.8026 0.5468 0.7463; neighbours 4 O at 1.50–1.56 Å
P ×1 at 0.2112 0.4588 0.2432; neighbours 4 O at 1.51–1.56 Å
P ×1 at 0.4889 0.9524 0.7433; neighbours 4 O at 1.51–1.56 Å
P ×1 at 0.7805 0.7484 0.2444; neighbours 4 O at 1.51–1.58 Å
O ×1 at 0.3576 0.2053 0.8838; neighbours 1 P at 1.52 Å, 1 Li at 1.91 Å, 1 Co at 2.04 Å
O ×1 at 0.9786 0.1328 0.7211; neighbours 1 P at 1.53 Å, 1 Li at 1.88 Å, 1 Co at 2.07 Å
O ×1 at 0.2920 0.4770 0.7949; neighbours 1 P at 1.57 Å, 1 Co at 1.94 Å, 2 Li at 1.97–1.99 Å
O ×1 at 0.6893 0.1381 0.9015; neighbours 1 P at 1.54 Å, 2 Li at 1.97–2.04 Å, 1 Co at 2.12 Å
O ×1 at 0.5793 0.9750 0.4175; neighbours 1 P at 1.50 Å, 1 Co at 1.87 Å
O ×1 at 0.3772 0.1279 0.2659; neighbours 1 P at 1.54 Å, 1 Mn at 1.96 Å, 1 Li at 1.98 Å
O ×1 at 0.7641 0.5410 0.9039; neighbours 1 P at 1.54 Å, 2 Li at 2.00 Å, 1 Co at 2.10 Å
O ×1 at 0.1909 0.2223 0.5640; neighbours 1 P at 1.53 Å, 1 Mn at 1.87 Å
O ×1 at 0.6616 0.1568 0.2065; neighbours 1 P at 1.51 Å, 1 Li at 1.92 Å, 1 Co at 2.06 Å
O ×1 at 0.8792 0.7543 0.7303; neighbours 1 P at 1.53 Å, 1 Li at 1.91 Å, 1 Co at 2.02 Å
O ×1 at 0.9883 0.5123 0.7857; neighbours 1 P at 1.56 Å, 1 Co at 1.91 Å, 2 Li at 2.01–2.08 Å
O ×1 at 0.6057 0.3902 0.5732; neighbours 1 P at 1.50 Å, 1 Li at 1.95 Å, 1 Mn at 2.14 Å
O ×1 at 0.4448 0.5888 0.4022; neighbours 1 P at 1.51 Å, 1 Co at 1.98 Å, 1 Li at 2.14 Å
O ×1 at 0.0495 0.5087 0.2303; neighbours 1 P at 1.52 Å, 1 Li at 1.91 Å, 1 Co at 2.19 Å
O ×1 at 0.1252 0.2456 0.2500; neighbours 1 P at 1.55 Å, 1 Li at 1.95 Å, 1 Mn at 1.98 Å
O ×1 at 0.3179 0.8151 0.7934; neighbours 1 P at 1.56 Å, 1 Co at 1.96 Å, 2 Li at 1.99–2.03 Å
O ×1 at 0.8338 0.8399 0.4257; neighbours 1 P at 1.51 Å, 1 Co at 1.90 Å
O ×1 at 0.2211 0.4573 0.0687; neighbours 1 P at 1.56 Å, 1 Co at 1.88 Å, 1 Li at 1.95 Å
O ×1 at 0.5774 0.8364 0.7095; neighbours 1 P at 1.54 Å, 1 Li at 1.94 Å, 1 Co at 2.00 Å
O ×1 at 0.3632 0.9951 0.5778; neighbours 1 P at 1.51 Å, 1 Mn at 1.93 Å
O ×1 at 0.2914 0.8353 0.0841; neighbours 1 P at 1.58 Å, 1 Co at 1.92 Å, 2 Li at 1.97–2.06 Å
O ×1 at 0.6959 0.5323 0.2158; neighbours 1 P at 1.52 Å, 1 Li at 1.87 Å, 1 Co at 2.06 Å
O ×1 at 0.6107 0.7788 0.0870; neighbours 1 P at 1.58 Å, 1 Co at 1.91 Å, 2 Li at 2.04–2.08 Å
O ×1 at 0.9853 0.8628 0.2329; neighbours 1 P at 1.52 Å, 1 Li at 1.86 Å, 1 Mn at 2.15 Å
Volume 433.6 Å³ per formula unit, formation energy −95.59 eV per formula unit

### Li2CoMnP2O8
Space group P2_1/m (No. 11), 28 atoms in the conventional cell
Cell: a = 4.688 Å, b = 5.975 Å, c = 10.264 Å, β = 90.11 °
Li ×2 at 0.5000 0.0000 0.5000; neighbours 6 O at 2.07–2.21 Å
Li ×2 at 0.0000 0.0000 0.0000; neighbours 6 O at 2.08–2.14 Å
Mn ×2 at 0.0219 0.2500 0.7219; neighbours 6 O at 2.11–2.24 Å
Co ×2 at 0.5252 0.7500 0.7807; neighbours 6 O at 2.07–2.19 Å
P ×2 at 0.9087 0.2500 0.4040; neighbours 4 O at 1.52–1.55 Å
P ×2 at 0.4173 0.7500 0.0891; neighbours 4 O at 1.52–1.56 Å
O ×2 at 0.2093 0.7500 0.4565; neighbours 1 P at 1.54 Å, 2 Li at 2.07 Å, 1 Mn at 2.13 Å
O ×2 at 0.2326 0.2500 0.3985; neighbours 1 P at 1.52 Å, 1 Co at 2.16 Å, 2 Li at 2.21 Å
O ×2 at 0.7409 0.7500 0.0917; neighbours 1 P at 1.52 Å, 2 Li at 2.14 Å, 1 Mn at 2.21 Å
O ×2 at 0.7097 0.2500 0.0491; neighbours 1 P at 1.54 Å, 1 Co at 2.07 Å, 2 Li at 2.08 Å
O ×4 at 0.7699 0.0468 0.3344; neighbours 1 P at 1.55 Å, 1 Mn at 2.11 Å, 1 Li at 2.14 Å, 1 Co at 2.19 Å
O ×4 at 0.2847 0.5453 0.1605; neighbours 1 P at 1.56 Å, 1 Co at 2.07 Å, 1 Li at 2.14 Å, 1 Mn at 2.24 Å
Volume 143.7 Å³ per formula unit, formation energy −34.35 eV per formula unit